Relaxed crystal structures (computed, ±0.05 eV/atom)

### NaFe2O3
Space group C2/m (No. 12), 48 atoms in the conventional cell
Cell: a = 5.304 Å, b = 9.256 Å, c = 10.097 Å, β = 97.37 °
Na ×8 at 0.8754 0.3262 0.1301; neighbours 6 O at 2.23–2.34 Å
Fe ×8 at 0.8705 0.1663 0.6268; neighbours 6 O at 2.01–2.25 Å
Fe ×4 at 0.8335 0.0000 0.1029; neighbours 5 O at 1.93–2.15 Å
Fe ×4 at 0.6390 0.0000 0.3746; neighbours 6 O at 1.97–2.20 Å
O ×4 at 0.5000 0.1695 0.5000; neighbours 6 Fe at 2.16–2.20 Å
O ×8 at 0.7305 0.3530 0.7394; neighbours 4 Fe at 1.97–2.25 Å, 2 Na at 2.23–2.34 Å
O ×2 at 0.0000 0.0000 0.5000; neighbours 6 Fe at 2.16 Å
O ×4 at 0.5000 0.3598 0.0000; neighbours 2 Fe at 1.94 Å, 4 Na at 2.26–2.31 Å
O ×4 at 0.2158 0.5000 0.7156; neighbours 3 Fe at 1.98–2.01 Å, 2 Na at 2.33 Å
O ×2 at 0.0000 0.5000 0.0000; neighbours 2 Fe at 1.93 Å, 4 Na at 2.23 Å
Volume 61.4 Å³ per formula unit, formation energy -1.615 eV/atom

---

### Ba2TbNbO6
Space group Fm-3m (No. 225), 40 atoms in the conventional cell
Cell: a = 8.452 Å
Ba ×8 at 0.2500 0.2500 0.2500; neighbours 12 O at 2.99 Å
Tb ×4 at 0.0000 0.0000 0.0000; neighbours 6 O at 2.24 Å
Nb ×4 at 0.0000 0.5000 0.0000; neighbours 6 O at 1.99 Å
O ×24 at 0.2650 0.0000 0.0000; neighbours 1 Nb at 1.99 Å, 1 Tb at 2.24 Å, 4 Ba at 2.99 Å
Volume 150.9 Å³ per formula unit, formation energy -3.415 eV/atom

---

### LiNi6O6F
Space group I4/mmm (No. 139), 28 atoms in the conventional cell
Cell: a = 2.930 Å, c = 29.184 Å
Li ×2 at 0.5000 0.5000 0.5000; neighbours 2 O at 2.07 Å, 4 F at 2.07 Å
Ni ×4 at 0.5000 0.5000 0.0721; neighbours 5 O at 2.06 Å, 1 F at 2.10 Å
Ni ×4 at 0.0000 0.0000 0.1424; neighbours 6 O at 2.07–2.10 Å
Ni ×4 at 0.5000 0.5000 0.2143; neighbours 6 O at 2.07–2.09 Å
O ×4 at 0.0000 0.0000 0.0709; neighbours 1 Li at 2.07 Å, 5 Ni at 2.07 Å
O ×4 at 0.5000 0.5000 0.1428; neighbours 6 Ni at 2.06–2.09 Å
O ×4 at 0.0000 0.0000 0.2142; neighbours 6 Ni at 2.07–2.10 Å
F ×2 at 0.5000 0.5000 0.0000; neighbours 4 Li at 2.07 Å, 2 Ni at 2.10 Å
Volume 125.3 Å³ per formula unit, formation energy -1.480 eV/atom

---

### Ga11NO17
Space group Ama2 (No. 40), 116 atoms in the conventional cell
Cell: a = 23.557 Å, b = 10.100 Å, c = 5.834 Å
Ga ×8 at 0.1065 0.3324 0.5111; neighbours 6 O at 1.87–2.12 Å
Ga ×8 at 0.1066 0.0835 0.2622; neighbours 6 O at 1.87–2.12 Å
Ga ×8 at 0.1058 0.0835 0.7599; neighbours 6 O at 1.87–2.11 Å
Ga ×8 at 0.0235 0.8334 0.5100; neighbours 4 O at 1.88 Å
Ga ×8 at 0.1686 0.8328 0.5117; neighbours 4 O at 1.80–1.96 Å
Ga ×4 at 0.0000 0.0000 0.0117; neighbours 6 O at 1.97 Å
N ×4 at 0.2500 0.9193 0.2526; neighbours 1 O at 1.35 Å
O ×8 at 0.0497 0.6578 0.5116; neighbours 4 Ga at 1.88–2.12 Å
O ×8 at 0.0494 0.9207 0.7744; neighbours 4 Ga at 1.88–2.12 Å
O ×8 at 0.0495 0.9212 0.2470; neighbours 4 Ga at 1.88–2.12 Å
O ×8 at 0.1440 0.0026 0.5122; neighbours 3 Ga at 1.81–1.89 Å
O ×8 at 0.1440 0.7478 0.2573; neighbours 3 Ga at 1.81–1.89 Å
O ×8 at 0.1464 0.2476 0.2679; neighbours 3 Ga at 1.80–1.91 Å
O ×8 at 0.0564 0.1672 0.5092; neighbours 4 Ga at 1.88–2.05 Å
O ×8 at 0.1400 1.0000 0.0103; neighbours 3 Ga at 1.87 Å
O ×4 at 0.2500 0.8525 0.4524; neighbours 1 N at 1.35 Å, 2 Ga at 1.96 Å
Volume 347.0 Å³ per formula unit, formation energy -1.987 eV/atom

---

### Rb2BeH4S2O10
Space group P2_1/c (No. 14), 76 atoms in the conventional cell
Cell: a = 11.303 Å, b = 11.794 Å, c = 7.369 Å, β = 96.58 °
Rb ×4 at 0.5914 0.2400 0.4820; neighbours 9 O at 2.84–3.61 Å
Rb ×4 at 0.8910 0.1020 0.8367; neighbours 9 O at 2.74–3.56 Å
Be ×4 at 0.2698 0.0821 0.5792; neighbours 4 O at 1.59–1.64 Å
H ×4 at 0.0961 0.1815 0.5359; neighbours 1 O at 0.98 Å
H ×4 at 0.2073 0.2657 0.5997; neighbours 1 O at 0.98 Å
H ×4 at 0.3166 0.0880 0.8900; neighbours 1 O at 0.98 Å
H ×4 at 0.4132 0.0200 0.7936; neighbours 1 O at 0.99 Å
S ×4 at 0.3728 0.0550 0.2441; neighbours 4 O at 1.45–1.50 Å
S ×4 at 0.8653 0.1066 0.3408; neighbours 4 O at 1.45–1.52 Å
O ×4 at 0.3646 0.9321 0.2485; neighbours 1 S at 1.45 Å, 3 Rb at 2.84–2.91 Å
O ×4 at 0.4895 0.0910 0.1950; neighbours 1 S at 1.47 Å, 2 Rb at 2.86–2.89 Å
O ×4 at 0.2765 0.1022 0.1135; neighbours 1 S at 1.48 Å, 1 Rb at 3.11 Å
O ×4 at 0.3621 0.1038 0.4296; neighbours 1 S at 1.50 Å, 1 Be at 1.62 Å, 1 Rb at 3.04 Å
O ×4 at 0.9206 0.0366 0.2123; neighbours 1 S at 1.45 Å, 2 Rb at 2.74–2.86 Å
O ×4 at 0.7744 0.1815 0.2477; neighbours 1 S at 1.46 Å, 4 Rb at 2.84–3.56 Å
O ×4 at 0.9522 0.1732 0.4599; neighbours 1 S at 1.47 Å, 2 Rb at 2.86–3.06 Å
O ×4 at 0.8043 0.0307 0.4678; neighbours 1 S at 1.52 Å, 1 Be at 1.59 Å, 2 Rb at 2.91–3.46 Å
O ×4 at 0.1788 0.1874 0.5938; neighbours 2 H at 0.98 Å, 1 Be at 1.62 Å
O ×4 at 0.3539 0.0814 0.7767; neighbours 2 H at 0.98 Å, 1 Be at 1.64 Å, 1 Rb at 3.61 Å
Volume 244.0 Å³ per formula unit, formation energy -1.834 eV/atom

---

### Ho2RhZn
Space group Fm-3m (No. 225), 16 atoms in the conventional cell
Cell: a = 6.884 Å
Ho ×8 at 0.2500 0.7500 0.2500; neighbours 4 Zn at 2.98 Å, 4 Rh at 2.98 Å, 6 Ho at 3.44 Å
Zn ×4 at 0.5000 0.0000 0.5000; neighbours 8 Ho at 2.98 Å
Rh ×4 at 0.5000 0.5000 0.5000; neighbours 8 Ho at 2.98 Å
Volume 81.6 Å³ per formula unit, formation energy -0.605 eV/atom

* * *

Crystal structures of Na3Fe2P3O12 (±3 kcal/mol)

A) P2_1/c, 234.7 Å³ per formula unit, relative energy 15.7 kcal/mol; a = 8.616 Å, b = 8.920 Å, c = 14.866 Å, β = 124.8 °
   Na: 6 to 8 O at 2.16–3.04 Å
   Fe: 6 O at 1.89–2.15 Å
   P: 4 O at 1.51–1.54 Å
   O: 1 P at 1.51–1.54 Å, 1 Fe at 1.89–2.15 Å, 1 to 3 Na at 2.16–3.04 Å
B) R-3, 242.9 Å³ per formula unit, relative energy 5.4 kcal/mol; a = 8.728 Å, c = 22.089 Å
   Na: 8 O at 2.34–2.93 Å
   Fe: 6 O at 1.96–2.03 Å
   P: 4 O at 1.53 Å
   O: 1 P at 1.53 Å, 1 Fe at 1.96–2.03 Å, 2 Na at 2.34–2.93 Å
C) P2_1/c, 229.8 Å³ per formula unit, relative energy 12.2 kcal/mol; a = 8.620 Å, b = 8.817 Å, c = 14.699 Å, β = 124.6 °
   Na: 7 to 8 O at 2.25–3.04 Å
   Fe: 6 O at 1.94–2.07 Å
   P: 4 O at 1.51–1.55 Å
   O: 1 P at 1.51–1.55 Å, 1 Fe at 1.94–2.07 Å, 1 to 4 Na at 2.25–3.04 Å
D) C2/c, 234.4 Å³ per formula unit, relative energy 0.0 kcal/mol; a = 15.063 Å, b = 8.730 Å, c = 8.767 Å, β = 125.6 °
   Na: 6 to 8 O at 2.36–2.84 Å
   Fe: 6 O at 1.90–2.08 Å
   P: 4 O at 1.52–1.55 Å
   O: 1 P at 1.52–1.55 Å, 1 Fe at 1.90–2.08 Å, 1 to 3 Na at 2.36–2.84 Å